# Relaxed crystal structure (computed, ±0.7 kcal/mol per atom)

### Ba6Co4Y2O15
Space group P2/c (No. 13), 54 atoms in the conventional cell
Cell: a = 7.948 Å, b = 5.950 Å, c = 18.241 Å, β = 91.05 °
Ba ×2; neighbours 10 O at 2.64–3.47 Å
Ba ×2; neighbours 8 O at 2.67–2.98 Å
Ba ×4; neighbours 11 O at 2.73–3.62 Å
Ba ×4; neighbours 10 O at 2.57–3.20 Å
Y ×4; neighbours 6 O at 2.19–2.31 Å
Co ×4; neighbours 4 O at 1.82–1.92 Å
Co ×4; neighbours 4 O at 1.78–1.92 Å
O ×2; neighbours 2 Co at 1.87 Å, 4 Ba at 2.89–3.06 Å
O ×4; neighbours 1 Co at 1.83 Å, 1 Y at 2.31 Å, 4 Ba at 2.64–3.62 Å
O ×4; neighbours 1 Co at 1.82 Å, 1 Y at 2.28 Å, 4 Ba at 2.94–3.05 Å
O ×4; neighbours 1 Co at 1.82 Å, 1 Y at 2.26 Å, 4 Ba at 2.67–3.54 Å
O ×4; neighbours 1 Co at 1.92 Å, 1 Y at 2.22 Å, 4 Ba at 2.78–2.93 Å
O ×4; neighbours 1 Co at 1.90 Å, 1 Y at 2.19 Å, 4 Ba at 2.73–3.03 Å
O ×4; neighbours 1 Co at 1.92 Å, 1 Y at 2.19 Å, 4 Ba at 2.82–3.05 Å
O ×4; neighbours 1 Co at 1.78 Å, 4 Ba at 2.57–3.47 Å
Volume 431.2 Å³ per formula unit, formation energy -1609 kcal/mol